Reaction energies between solids at 0 K (computed, from a machine-learned potential)

3 BeO + 2 YBr3 → 3 BeBr2 + Y2O3
Formation energies (eV): BeO -6.33; YBr3 -8.64; BeBr2 -3.67; Y2O3 -19.94.
ΔE = 3×(-3.67) + 1×(-19.94) − 3×(-6.33) − 2×(-8.64) = 5.32 ± 0.2 eV

K2S + CdF2 → 2 KF + CdS
Formation energies (eV): K2S -3.7610; CdF2 -7.3113; KF -5.8877; CdS -1.6016.
ΔE = 2×(-5.8877) + 1×(-1.6016) − 1×(-3.7610) − 1×(-7.3113) ≈ -2.30 ± 0.14 eV

2 Al2S3 + Hf3N4 → 4 AlN + 3 HfS2
Formation energies (eV): Al2S3 -6.615; Hf3N4 -12.344; AlN -3.260; HfS2 -5.339.
ΔE = 4×(-3.260) + 3×(-5.339) − 2×(-6.615) − 1×(-12.344) ≈ -3.48 ± 0.6 eV

---

4 YCl3 + 3 HfTe2 = 2 Y2Te3 + 3 HfCl4   71 ± 17 kcal/mol
3 CaTe + Nd2Se3 = 3 CaSe + Nd2Te3   -3 ± 8 kcal/mol
Cs2Te + CdI2 = 2 CsI + CdTe   -57 ± 4 kcal/mol
3 RbF + YCl3 = 3 RbCl + YF3   -84 ± 1.7 kcal/mol

---

4 AlN + 3 ZrF4 -> 4 AlF3 + Zr3N4
Formation energies (kJ/mol): AlN -314.6; ZrF4 -1918.8; AlF3 -1515.1; Zr3N4 -1137.0.
ΔE = 4×(-1515.1) + 1×(-1137.0) − 4×(-314.6) − 3×(-1918.8) ≈ -183 ± 80 kJ/mol

3 CdCl2 + 2 ScBr3 -> 3 CdBr2 + 2 ScCl3
Formation energies (kJ/mol): CdCl2 -394; ScBr3 -711; CdBr2 -305; ScCl3 -951.
ΔE = 3×(-305) + 2×(-951) − 3×(-394) − 2×(-711) = -213 ± 12 kJ/mol

Rb2O + ZnCl2 -> 2 RbCl + ZnO
Formation energies (kJ/mol): Rb2O -324; ZnCl2 -420; RbCl -436; ZnO -352.
ΔE = 2×(-436) + 1×(-352) − 1×(-324) − 1×(-420) = -480 ± 10 kJ/mol

Li2S + 2 AgI -> 2 LiI + Ag2S
Formation energies (kJ/mol): Li2S -447.1; AgI -62.3; LiI -272.1; Ag2S -29.8.
ΔE = 2×(-272.1) + 1×(-29.8) − 1×(-447.1) − 2×(-62.3) ≈ -2 ± 15 kJ/mol

Y2Te3 + 2 NdI3 -> 2 YI3 + Nd2Te3
Formation energies (kJ/mol): Y2Te3 -811.76; NdI3 -593.87; YI3 -631.43; Nd2Te3 -831.26.
ΔE = 2×(-631.43) + 1×(-831.26) − 1×(-811.76) − 2×(-593.87) ≈ -95 ± 40 kJ/mol

6 LiBr + Nd2S3 -> 3 Li2S + 2 NdBr3
Formation energies (kJ/mol): LiBr -344.7; Nd2S3 -1168.2; Li2S -447.1; NdBr3 -841.7.
ΔE = 3×(-447.1) + 2×(-841.7) − 6×(-344.7) − 1×(-1168.2) ≈ 212 ± 40 kJ/mol

BeS + CdSe -> BeSe + CdS
Formation energies (kJ/mol): BeS -258; CdSe -145; BeSe -203; CdS -155.
ΔE = 1×(-203) + 1×(-155) − 1×(-258) − 1×(-145) = 45 ± 12 kJ/mol

3 SrBr2 + Ga2Se3 -> 3 SrSe + 2 GaBr3
Formation energies (kJ/mol): SrBr2 -710.1; Ga2Se3 -358.1; SrSe -459.5; GaBr3 -373.4.
ΔE = 3×(-459.5) + 2×(-373.4) − 3×(-710.1) − 1×(-358.1) ≈ 363 ± 40 kJ/mol

---

2 AgF + MgBr2 = 2 AgBr + MgF2
Formation energies (kJ/mol): AgF -204; MgBr2 -512; AgBr -94; MgF2 -1127.
ΔE = 2×(-94) + 1×(-1127) − 2×(-204) − 1×(-512) = -395 ± 5 kJ/mol

3 BaF2 + Nd2Se3 = 3 BaSe + 2 NdF3
Formation energies (kJ/mol): BaF2 -1213.9; Nd2Se3 -1063.9; BaSe -462.1; NdF3 -1699.1.
ΔE = 3×(-462.1) + 2×(-1699.1) − 3×(-1213.9) − 1×(-1063.9) ≈ -79 ± 40 kJ/mol

3 AgF + LaCl3 = 3 AgCl + LaF3
Formation energies (kJ/mol): AgF -204.1; LaCl3 -1075.6; AgCl -127.5; LaF3 -1724.6.
ΔE = 3×(-127.5) + 1×(-1724.6) − 3×(-204.1) − 1×(-1075.6) ≈ -419 ± 7 kJ/mol

3 SrO + Lu2Se3 = 3 SrSe + Lu2O3
Formation energies (kJ/mol): SrO -593.2; Lu2Se3 -1022.5; SrSe -459.5; Lu2O3 -1917.4.
ΔE = 3×(-459.5) + 1×(-1917.4) − 3×(-593.2) − 1×(-1022.5) ≈ -494 ± 30 kJ/mol

2 BaS + ZrI4 = 2 BaI2 + ZrS2
Formation energies (kJ/mol): BaS -473; ZrI4 -498; BaI2 -610; ZrS2 -504.
ΔE = 2×(-610) + 1×(-504) − 2×(-473) − 1×(-498) = -280 ± 20 kJ/mol

3 SrTe + Y2Se3 = 3 SrSe + Y2Te3
Formation energies (kJ/mol): SrTe -390.1; Y2Se3 -1059.7; SrSe -459.5; Y2Te3 -811.8.
ΔE = 3×(-459.5) + 1×(-811.8) − 3×(-390.1) − 1×(-1059.7) ≈ 40 ± 30 kJ/mol

3 BeBr2 + Nd2Te3 = 3 BeTe + 2 NdBr3
Formation energies (kJ/mol): BeBr2 -354.3; Nd2Te3 -831.3; BeTe -107.8; NdBr3 -841.7.
ΔE = 3×(-107.8) + 2×(-841.7) − 3×(-354.3) − 1×(-831.3) ≈ -113 ± 40 kJ/mol

3 SrTe + 2 GaF3 = 3 SrF2 + Ga2Te3
Formation energies (kJ/mol): SrTe -390.1; GaF3 -1135.1; SrF2 -1231.9; Ga2Te3 -197.2.
ΔE = 3×(-1231.9) + 1×(-197.2) − 3×(-390.1) − 2×(-1135.1) ≈ -452 ± 40 kJ/mol

---

BaI2 + CdCl2 ⟶ BaCl2 + CdI2   -16 ± 1 kcal/mol
3 CdTe + Y2S3 ⟶ 3 CdS + Y2Te3   50 ± 8 kcal/mol
3 Ag2S + Ga2Te3 ⟶ 3 Ag2Te + Ga2S3   -55 ± 10 kcal/mol

---

Na2S + SrI2 ⟶ 2 NaI + SrS   -29 ± 3 kcal/mol
3 CaCl2 + 2 ScI3 ⟶ 3 CaI2 + 2 ScCl3   -26 ± 3 kcal/mol
4 ScCl3 + Hf3N4 ⟶ 4 ScN + 3 HfCl4   81 ± 18 kcal/mol
2 ScCl3 + Y2Te3 ⟶ Sc2Te3 + 2 YCl3   -3 ± 9 kcal/mol
Na2Se + CdI2 ⟶ 2 NaI + CdSe   -36 ± 4 kcal/mol
4 GaF3 + 3 ZrO2 ⟶ 2 Ga2O3 + 3 ZrF4   -27 ± 10 kcal/mol